# Crystal structures (calculated, ±0.03 eV/atom)

LiFe2B2O6
Space group P1 (No. 1), 44 atoms in the conventional cell
Cell: a = 5.161 Å, b = 8.982 Å, c = 9.824 Å, α = 89.83 °, β = 89.22 °, γ = 89.62 °
Li ×1 at 0.1791 0.1675 0.1078; neighbours 4 O at 1.90–2.04 Å
Li ×1 at 0.3237 0.3321 0.4068; neighbours 4 O at 1.94–2.07 Å
Li ×1 at 0.6495 0.6752 0.6615; neighbours 4 O at 1.84–2.07 Å
Li ×1 at 0.6904 0.6633 0.1639; neighbours 4 O at 1.85–2.04 Å
Fe ×1 at 0.1387 0.8524 0.6306; neighbours 5 O at 1.91–2.16 Å
Fe ×1 at 0.1875 0.4948 0.1279; neighbours 5 O at 1.93–2.23 Å
Fe ×1 at 0.3321 0.9982 0.8745; neighbours 5 O at 1.88–2.14 Å
Fe ×1 at 0.3207 0.6731 0.3823; neighbours 5 O at 1.89–2.06 Å
Fe ×1 at 0.6550 0.3311 0.6375; neighbours 5 O at 1.93–2.21 Å
Fe ×1 at 0.6923 0.9910 0.1267; neighbours 5 O at 1.92–2.11 Å
Fe ×1 at 0.8358 0.1538 0.3817; neighbours 5 O at 1.88–2.14 Å
Fe ×1 at 0.8335 0.4935 0.8797; neighbours 5 O at 1.87–2.10 Å
B ×1 at 0.1631 0.5064 0.6225; neighbours 3 O at 1.35–1.41 Å
B ×1 at 0.1761 0.8285 0.1298; neighbours 3 O at 1.35–1.40 Å
B ×1 at 0.3384 0.0045 0.3742; neighbours 3 O at 1.36 Å
B ×1 at 0.3259 0.6660 0.8748; neighbours 3 O at 1.36–1.38 Å
B ×1 at 0.6485 0.9978 0.6272; neighbours 3 O at 1.35–1.39 Å
B ×1 at 0.6748 0.3295 0.1344; neighbours 3 O at 1.35–1.40 Å
B ×1 at 0.8264 0.4924 0.3773; neighbours 3 O at 1.36–1.39 Å
B ×1 at 0.8392 0.1651 0.8867; neighbours 3 O at 1.36–1.38 Å
O ×1 at 0.0911 0.5018 0.3493; neighbours 1 B at 1.39 Å, 2 Fe at 1.98–2.23 Å, 1 Li at 2.02 Å
O ×1 at 0.0989 0.1560 0.9053; neighbours 1 B at 1.36 Å, 1 Fe at 1.88 Å, 1 Li at 2.04 Å
O ×1 at 0.2127 0.7997 0.8411; neighbours 1 B at 1.37 Å, 2 Fe at 1.92–2.16 Å
O ×1 at 0.2256 0.8748 0.4186; neighbours 1 B at 1.37 Å, 2 Fe at 1.91–2.13 Å
O ×1 at 0.1988 0.1339 0.3686; neighbours 1 B at 1.36 Å, 1 Fe at 1.88 Å, 1 Li at 1.94 Å
O ×1 at 0.1748 0.5516 0.9245; neighbours 1 B at 1.38 Å, 2 Fe at 1.90–2.06 Å
O ×1 at 0.2947 0.3777 0.6067; neighbours 1 B at 1.35 Å, 1 Fe at 1.93 Å, 1 Li at 2.01 Å
O ×1 at 0.3059 0.9560 0.0893; neighbours 1 B at 1.39 Å, 1 Li at 2.01 Å, 2 Fe at 2.06–2.14 Å
O ×1 at 0.2825 0.6416 0.5858; neighbours 1 B at 1.41 Å, 2 Fe at 2.03–2.08 Å, 1 Li at 2.07 Å
O ×1 at 0.3224 0.7060 0.1749; neighbours 1 B at 1.40 Å, 1 Li at 1.94 Å, 2 Fe at 2.06–2.08 Å
O ×1 at 0.4133 0.3241 0.1462; neighbours 1 B at 1.35 Å, 1 Li at 1.90 Å, 1 Fe at 1.93 Å
O ×1 at 0.3965 0.0125 0.6761; neighbours 1 B at 1.39 Å, 2 Fe at 1.98–2.02 Å
O ×1 at 0.5955 0.0037 0.3350; neighbours 1 B at 1.38 Å, 2 Fe at 1.90–2.10 Å
O ×1 at 0.5852 0.6444 0.8572; neighbours 1 B at 1.36 Å, 1 Fe at 1.87 Å, 1 Li at 1.97 Å
O ×1 at 0.7269 0.2959 0.8415; neighbours 1 B at 1.38 Å, 2 Fe at 1.90–2.07 Å
O ×1 at 0.7216 0.3574 0.4162; neighbours 1 B at 1.38 Å, 2 Fe at 1.95–2.21 Å, 1 Li at 2.07 Å
O ×1 at 0.6714 0.6134 0.3614; neighbours 1 B at 1.36 Å, 1 Fe at 1.89 Å, 1 Li at 1.99 Å
O ×1 at 0.6806 0.0477 0.9209; neighbours 1 B at 1.38 Å, 2 Fe at 1.92–2.09 Å
O ×1 at 0.7969 0.4599 0.0893; neighbours 1 B at 1.40 Å, 1 Li at 2.04 Å, 2 Fe at 2.08 Å
O ×1 at 0.7693 0.8640 0.6258; neighbours 1 B at 1.35 Å, 1 Li at 1.84 Å, 1 Fe at 1.91 Å
O ×1 at 0.7708 0.1245 0.5785; neighbours 1 B at 1.39 Å, 2 Fe at 1.97–2.03 Å
O ×1 at 0.8269 0.2074 0.1699; neighbours 1 B at 1.39 Å, 1 Li at 1.94 Å, 2 Fe at 2.11–2.14 Å
O ×1 at 0.9158 0.8189 0.1296; neighbours 1 B at 1.35 Å, 1 Li at 1.85 Å, 1 Fe at 1.92 Å
O ×1 at 0.9070 0.5120 0.6693; neighbours 1 B at 1.39 Å, 1 Li at 1.97 Å, 2 Fe at 2.10 Å
Volume 113.8 Å³ per formula unit, formation energy -2.186 eV/atom

---

Li2FeB2O6
Space group P2_1/c (No. 14), 22 atoms in the conventional cell
Cell: a = 5.338 Å, b = 7.586 Å, c = 5.764 Å, β = 119.14 °
Li ×4 at 0.3911 0.4350 0.1981; neighbours 5 O at 1.98–2.17 Å
Fe ×2 at 0.0000 0.0000 0.0000; neighbours 6 O at 1.86–1.91 Å
B ×4 at 0.8786 0.2577 0.1325; neighbours 3 O at 1.37 Å
O ×4 at 0.7291 0.1022 0.0865; neighbours 1 B at 1.38 Å, 1 Fe at 1.91 Å, 2 Li at 2.08–2.10 Å
O ×4 at 0.7736 0.4183 0.1559; neighbours 1 B at 1.37 Å, 1 Fe at 1.86 Å, 2 Li at 2.10–2.17 Å
O ×4 at 0.8803 0.7352 0.3951; neighbours 1 B at 1.38 Å, 1 Fe at 1.89 Å, 1 Li at 1.98 Å
Volume 102.0 Å³ per formula unit, formation energy -2.180 eV/atom

---

LiFe4B4O12
Space group C2 (No. 5), 84 atoms in the conventional cell
Cell: a = 5.226 Å, b = 8.855 Å, c = 19.830 Å, β = 90.07 °
Li ×4 at 0.3358 0.0095 0.4268; neighbours 4 O at 1.90–2.08 Å
Fe ×4 at 0.6533 0.6708 0.3127; neighbours 5 O at 1.87–2.08 Å
Fe ×4 at 0.1687 0.1583 0.8114; neighbours 5 O at 1.83–2.07 Å
Fe ×4 at 0.1674 0.8519 0.5628; neighbours 5 O at 1.92–2.15 Å
Fe ×4 at 0.6565 0.3282 0.0624; neighbours 5 O at 1.82–2.03 Å
B ×4 at 0.3258 0.3206 0.1893; neighbours 3 O at 1.34–1.40 Å
B ×4 at 0.3394 0.3368 0.6850; neighbours 3 O at 1.36–1.39 Å
B ×4 at 0.3239 0.6813 0.4381; neighbours 3 O at 1.35–1.40 Å
B ×4 at 0.8364 0.1650 0.9370; neighbours 3 O at 1.34–1.39 Å
O ×4 at 0.4106 0.3143 0.3347; neighbours 1 B at 1.38 Å, 2 Fe at 1.90–2.10 Å
O ×4 at 0.4372 0.2940 0.8396; neighbours 1 B at 1.39 Å, 2 Fe at 1.93–2.03 Å
O ×4 at 0.6915 0.6952 0.2131; neighbours 1 B at 1.40 Å, 2 Fe at 1.97–2.00 Å
O ×4 at 0.7024 0.7160 0.7109; neighbours 1 B at 1.39 Å, 2 Fe at 1.96–2.07 Å
O ×4 at 0.3120 0.0515 0.5579; neighbours 1 B at 1.35 Å, 1 Li at 1.90 Å, 1 Fe at 1.92 Å
O ×4 at 0.2587 0.0251 0.0609; neighbours 1 B at 1.34 Å, 1 Fe at 1.82 Å
O ×4 at 0.2725 0.9733 0.3245; neighbours 1 B at 1.36 Å, 1 Fe at 1.87 Å, 1 Li at 2.08 Å
O ×4 at 0.2682 0.9607 0.8052; neighbours 1 B at 1.34 Å, 1 Fe at 1.83 Å
O ×4 at 0.2122 0.8168 0.4563; neighbours 1 B at 1.38 Å, 1 Li at 1.92 Å, 2 Fe at 2.04–2.15 Å
O ×4 at 0.7020 0.2873 0.9628; neighbours 1 B at 1.39 Å, 2 Fe at 1.97–2.02 Å
O ×4 at 0.4227 0.6816 0.5843; neighbours 1 B at 1.40 Å, 1 Li at 2.05 Å, 2 Fe at 2.06–2.08 Å
O ×4 at 0.4253 0.6932 0.0917; neighbours 1 B at 1.39 Å, 2 Fe at 1.93–2.01 Å
Volume 229.4 Å³ per formula unit, formation energy -2.138 eV/atom

---

Li5Fe8B8O24
Space group P1 (No. 1), 45 atoms in the conventional cell
Cell: a = 5.144 Å, b = 8.916 Å, c = 11.227 Å, α = 67.33 °, β = 76.94 °, γ = 89.53 °
Li ×1 at 0.1346 0.8094 0.3945; neighbours 4 O at 1.90–2.04 Å
Li ×1 at 0.3275 0.6870 0.6484; neighbours 4 O at 1.90–2.09 Å
Li ×1 at 0.6126 0.9428 0.1044; neighbours 4 O at 1.88–2.18 Å
Li ×1 at 0.0840 0.4094 0.1520; neighbours 4 O at 1.84–1.96 Å
Li ×1 at 0.4311 0.1039 0.8354; neighbours 4 O at 1.91–1.96 Å
Fe ×1 at 0.3922 0.4122 0.8733; neighbours 5 O at 1.94–2.27 Å
Fe ×1 at 0.1072 0.0999 0.1151; neighbours 5 O at 1.95–2.21 Å
Fe ×1 at 0.8386 0.5163 0.6258; neighbours 5 O at 1.98–2.35 Å
Fe ×1 at 0.6557 0.9885 0.3644; neighbours 5 O at 1.95–2.32 Å
Fe ×1 at 0.3497 0.0343 0.6179; neighbours 5 O at 1.87–2.17 Å
Fe ×1 at 0.1586 0.4854 0.3652; neighbours 5 O at 1.88–2.11 Å
Fe ×1 at 0.9056 0.8884 0.8736; neighbours 5 O at 1.89–2.06 Å
Fe ×1 at 0.6099 0.5905 0.1180; neighbours 5 O at 1.91–2.14 Å
B ×1 at 0.6453 0.6559 0.3630; neighbours 3 O at 1.36–1.39 Å
B ×1 at 0.8961 0.2210 0.8723; neighbours 3 O at 1.36–1.40 Å
B ×1 at 0.1521 0.1496 0.3682; neighbours 3 O at 1.35–1.38 Å
B ×1 at 0.4023 0.7479 0.8624; neighbours 3 O at 1.34–1.41 Å
B ×1 at 0.8604 0.8542 0.6210; neighbours 3 O at 1.36–1.40 Å
B ×1 at 0.6074 0.2700 0.1151; neighbours 3 O at 1.35–1.39 Å
B ×1 at 0.3453 0.3660 0.6166; neighbours 3 O at 1.37 Å
B ×1 at 0.1114 0.7660 0.1204; neighbours 3 O at 1.35–1.39 Å
O ×1 at 0.1405 0.2140 0.9048; neighbours 1 B at 1.38 Å, 1 Li at 1.96 Å, 2 Fe at 2.07–2.15 Å
O ×1 at 0.4460 0.4815 0.6513; neighbours 1 B at 1.38 Å, 1 Li at 1.92 Å, 2 Fe at 1.98–2.27 Å
O ×1 at 0.2473 0.8930 0.1241; neighbours 1 B at 1.35 Å, 1 Li at 1.88 Å, 1 Fe at 1.95 Å
O ×1 at 0.5087 0.7851 0.3685; neighbours 1 B at 1.36 Å, 1 Li at 1.90 Å, 1 Fe at 1.95 Å
O ×1 at 0.8940 0.6350 0.3935; neighbours 1 B at 1.39 Å, 2 Fe at 1.96–2.35 Å, 1 Li at 2.00 Å
O ×1 at 0.7787 0.3626 0.8254; neighbours 1 B at 1.36 Å, 2 Fe at 2.03–2.08 Å
O ×1 at 0.2819 0.6302 0.8419; neighbours 1 B at 1.34 Å, 1 Fe at 1.94 Å, 1 Li at 1.99 Å
O ×1 at 0.0464 0.0372 0.3309; neighbours 1 B at 1.38 Å, 1 Li at 1.96 Å, 2 Fe at 1.98–2.21 Å
O ×1 at 0.6978 0.1149 0.1533; neighbours 1 B at 1.39 Å, 1 Li at 1.90 Å, 2 Fe at 2.07–2.16 Å
O ×1 at 0.6118 0.8831 0.5922; neighbours 1 B at 1.39 Å, 2 Fe at 1.95–2.32 Å, 1 Li at 2.09 Å
O ×1 at 0.0019 0.7367 0.5952; neighbours 1 B at 1.36 Å, 2 Li at 1.90–2.04 Å, 1 Fe at 2.02 Å
O ×1 at 0.3628 0.2942 0.0803; neighbours 1 B at 1.39 Å, 1 Li at 1.96 Å, 2 Fe at 2.04–2.12 Å
O ×1 at 0.6240 0.7271 0.9143; neighbours 1 B at 1.37 Å, 2 Fe at 1.90–2.12 Å
O ×1 at 0.3588 0.1056 0.4317; neighbours 1 B at 1.38 Å, 2 Fe at 1.93–2.01 Å
O ×1 at 0.2990 0.9020 0.8300; neighbours 1 B at 1.41 Å, 1 Li at 1.96 Å, 2 Fe at 1.96–2.17 Å
O ×1 at 0.9680 0.9515 0.6739; neighbours 1 B at 1.40 Å, 2 Fe at 1.98–2.04 Å
O ×1 at 0.7572 0.3948 0.1138; neighbours 1 B at 1.35 Å, 1 Li at 1.84 Å, 1 Fe at 1.91 Å
O ×1 at 0.2016 0.6115 0.1591; neighbours 1 B at 1.39 Å, 1 Li at 1.94 Å, 2 Fe at 2.07–2.11 Å
O ×1 at 0.1338 0.4003 0.5563; neighbours 1 B at 1.38 Å, 2 Fe at 1.95–2.01 Å
O ×1 at 0.4451 0.2167 0.6470; neighbours 1 B at 1.37 Å, 1 Fe at 1.87 Å, 1 Li at 1.95 Å
O ×1 at 0.0610 0.2990 0.3400; neighbours 1 B at 1.35 Å, 1 Fe at 1.88 Å, 1 Li at 1.93 Å
O ×1 at 0.7594 0.0764 0.8903; neighbours 1 B at 1.40 Å, 1 Fe at 1.89 Å, 2 Li at 1.91–2.18 Å
O ×1 at 0.5380 0.5449 0.3244; neighbours 1 B at 1.39 Å, 2 Fe at 1.93–2.14 Å
O ×1 at 0.8773 0.7877 0.0750; neighbours 1 B at 1.39 Å, 1 Li at 2.00 Å, 2 Fe at 2.06–2.07 Å
Volume 461.0 Å³ per formula unit, formation energy -2.204 eV/atom